Crystal structures (calculated, ±0.05 eV/atom)

Cu2C4NCl5
Space group P-1 (No. 2), 48 atoms in the conventional cell
Cell: a = 5.949 Å, b = 8.933 Å, c = 17.998 Å, α = 89.93 °, β = 89.96 °, γ = 70.85 °
Cu ×2 at 0.3425 0.3837 0.5223
Cu ×2 at 0.6575 0.1161 0.0223
Cu ×2 at 0.9938 0.1803 0.5657
Cu ×2 at 0.0061 0.3193 0.0657
C ×2 at 0.4771 0.8474 0.6978
C ×2 at 0.5219 0.6518 0.1977
C ×2 at 0.2893 0.9842 0.6860
C ×2 at 0.7099 0.5151 0.1859
C ×2 at 0.3152 0.7644 0.6882
C ×2 at 0.6839 0.7348 0.1881
C ×2 at 0.1505 0.8598 0.6396
C ×2 at 0.8488 0.6396 0.1395
N ×2 at 0.0781 0.0154 0.6460
N ×2 at 0.9212 0.4840 0.1459
Cl ×2 at 0.6910 0.1114 0.5230
Cl ×2 at 0.3092 0.3884 0.0232
Cl ×2 at 0.1984 0.3125 0.6305
Cl ×2 at 0.8017 0.1867 0.1305
Cl ×2 at 0.7354 0.3132 0.7560
Cl ×2 at 0.2655 0.1879 0.2560
Cl ×2 at 0.0656 0.3025 0.4610
Cl ×2 at 0.9346 0.1977 0.9610
Cl ×2 at 0.5667 0.5077 0.5843
Cl ×2 at 0.4332 0.9918 0.0843
Volume 225.9 Å³ per formula unit, formation energy 0.428 eV/atom

---

Cu2C4NCl5
Space group P2_1/c (No. 14), 48 atoms in the conventional cell
Cell: a = 7.574 Å, b = 12.636 Å, c = 11.103 Å, β = 109.39 °
Cu ×4 at 0.5065 0.8925 0.4260
Cu ×4 at 0.0822 0.0111 0.3596
C ×4 at 0.0237 0.6113 0.3899
C ×4 at 0.4214 0.5788 0.3039
C ×4 at 0.9576 0.6355 0.4716
C ×4 at 0.0844 0.5749 0.2898
N ×4 at 0.2588 0.5836 0.3051
Cl ×4 at 0.2095 0.0855 0.5602
Cl ×4 at 0.4348 0.9725 0.1347
Cl ×4 at 0.2251 0.8489 0.3943
Cl ×4 at 0.1277 0.3331 0.4171
Cl ×4 at 0.5201 0.6783 0.2430
Volume 250.6 Å³ per formula unit, formation energy 0.135 eV/atom

---

Zn2CuC2NCl6
Space group C2 (No. 5), 48 atoms in the conventional cell
Cell: a = 11.375 Å, b = 16.119 Å, c = 7.465 Å, β = 127.75 °
Zn ×4 at 0.9284 0.4318 0.7186
Zn ×4 at 0.5747 0.5705 0.3592
Cu ×2 at 0.0000 0.2696 0.5000
Cu ×2 at 0.5000 0.7327 0.0000
C ×4 at 0.9956 0.7444 0.3313
C ×4 at 0.0053 0.7467 0.8403
N ×2 at 0.0000 0.7419 0.5000
N ×2 at 0.0000 0.7489 0.0000
Cl ×4 at 0.1312 0.3649 0.7761
Cl ×4 at 0.3756 0.6289 0.0410
Cl ×4 at 0.7763 0.5134 0.4065
Cl ×2 at 0.0000 0.5248 0.0000
Cl ×2 at 0.5000 0.4752 0.5000
Cl ×4 at 0.3152 0.6808 0.3939
Cl ×4 at 0.1873 0.3224 0.2668
Volume 270.6 Å³ per formula unit, formation energy -0.568 eV/atom

---

Cu4Pb4Si4C4ClO28
Space group I4/m (No. 87), 90 atoms in the conventional cell
Cell: a = 13.904 Å, c = 6.046 Å
Cu ×8 at 0.2500 0.7500 0.7500
Si ×8 at 0.6156 0.3878 0.0000
Pb ×8 at 0.7250 0.4637 0.5000
C ×8 at 0.9282 0.6435 0.5000
Cl ×2 at 0.0000 0.0000 0.0000
O ×16 at 0.6636 0.3486 0.7728
O ×8 at 0.7971 0.3078 0.5000
O ×8 at 0.0025 0.8654 0.5000
O ×8 at 0.8375 0.6379 0.5000
O ×16 at 0.9759 0.6475 0.3215
Volume 584.4 Å³ per formula unit, formation energy -1.456 eV/atom

---

DyH6C6Cl3O9F6
Space group P2_1/c (No. 14), 124 atoms in the conventional cell
Cell: a = 9.016 Å, b = 19.316 Å, c = 10.054 Å, β = 114.02 °
Dy ×4 at 0.2070 0.4295 0.0332
H ×4 at 0.1614 0.2865 0.9281
H ×4 at 0.0041 0.2991 0.9568
H ×4 at 0.4356 0.3760 0.3179
H ×4 at 0.3114 0.3149 0.2686
H ×4 at 0.5726 0.4621 0.1303
H ×4 at 0.4989 0.5085 0.2143
C ×4 at 0.1522 0.5799 0.9034
C ×4 at 0.1768 0.6503 0.8429
C ×4 at 0.8550 0.4566 0.7379
C ×4 at 0.7740 0.4378 0.5741
C ×4 at 0.3562 0.3257 0.8462
C ×4 at 0.4607 0.3312 0.7570
Cl ×4 at 0.0266 0.6613 0.6657
Cl ×4 at 0.7399 0.3476 0.5535
Cl ×4 at 0.3466 0.3728 0.5902
O ×4 at 0.2537 0.5334 0.9190
O ×4 at 0.9695 0.4239 0.0686
O ×4 at 0.9978 0.4366 0.8008
O ×4 at 0.2317 0.5110 0.2137
O ×4 at 0.3489 0.3806 0.9101
O ×4 at 0.2892 0.2693 0.8427
O ×4 at 0.1155 0.3124 0.9865
O ×4 at 0.3300 0.3626 0.2476
O ×4 at 0.4863 0.4648 0.1648
F ×4 at 0.1629 0.7015 0.9282
F ×4 at 0.3232 0.6560 0.8415
F ×4 at 0.6317 0.4699 0.5068
F ×4 at 0.8695 0.4570 0.5081
F ×4 at 0.5083 0.2692 0.7312
F ×4 at 0.5954 0.3687 0.8287
Volume 399.8 Å³ per formula unit, formation energy -1.444 eV/atom

---

ErC8N4Cl7
Space group P1 (No. 1), 40 atoms in the conventional cell
Cell: a = 7.397 Å, b = 8.844 Å, c = 13.557 Å, α = 89.90 °, β = 89.97 °, γ = 75.70 °
Er ×1 at 0.5284 0.5870 0.4197
Er ×1 at 0.4716 0.9127 0.9198
C ×1 at 0.1506 0.5737 0.6583
C ×1 at 0.0551 0.2114 0.3587
C ×1 at 0.8501 0.9253 0.1579
C ×1 at 0.9445 0.2885 0.8575
C ×1 at 0.2138 0.7043 0.4999
C ×1 at 0.0268 0.2885 0.5371
C ×1 at 0.7869 0.7951 0.9997
C ×1 at 0.9727 0.2126 0.0363
C ×1 at 0.4705 0.4575 0.2565
C ×1 at 0.5578 0.5126 0.7580
C ×1 at 0.5297 0.0427 0.7563
C ×1 at 0.4418 0.9879 0.2578
C ×1 at 0.1639 0.4439 0.1790
C ×1 at 0.3198 0.4704 0.8784
C ×1 at 0.8363 0.0560 0.6784
C ×1 at 0.6804 0.0292 0.3779
N ×1 at 0.1762 0.6422 0.5867
N ×1 at 0.0182 0.2546 0.4411
N ×1 at 0.8246 0.8569 0.0863
N ×1 at 0.9812 0.2458 0.9402
N ×1 at 0.3104 0.4454 0.2145
N ×1 at 0.4440 0.4982 0.8307
N ×1 at 0.6898 0.0546 0.7141
N ×1 at 0.5561 0.0018 0.3303
Cl ×1 at 0.5033 0.7955 0.5536
Cl ×1 at 0.4533 0.3330 0.4598
Cl ×1 at 0.4952 0.7046 0.0540
Cl ×1 at 0.5477 0.1662 0.9598
Cl ×1 at 0.3330 0.8387 0.2846
Cl ×1 at 0.3452 0.1616 0.7020
Cl ×1 at 0.6666 0.6617 0.7846
Cl ×1 at 0.6551 0.3391 0.2021
Cl ×1 at 0.8180 0.6230 0.3382
Cl ×1 at 0.8301 0.4260 0.5720
Cl ×1 at 0.1818 0.8773 0.8383
Cl ×1 at 0.1692 0.0752 0.0717
Cl ×1 at 0.0459 0.8662 0.4741
Cl ×1 at 0.9541 0.6329 0.9741
Volume 429.7 Å³ per formula unit, formation energy 0.512 eV/atom

---

EuH32C8N4Cl7
Space group P2_12_12 (No. 18), 104 atoms in the conventional cell
Cell: a = 10.265 Å, b = 13.022 Å, c = 8.587 Å
Eu ×2 at 0.0000 0.0000 0.9312
H ×4 at 0.2667 0.1731 0.9601
H ×4 at 0.3866 0.2566 0.9479
H ×4 at 0.1818 0.9422 0.6311
H ×4 at 0.3248 0.9426 0.5386
H ×4 at 0.1430 0.7664 0.5533
H ×4 at 0.2869 0.7806 0.6672
H ×4 at 0.2993 0.7684 0.4612
H ×4 at 0.5209 0.1379 0.8082
H ×4 at 0.3721 0.1648 0.7087
H ×4 at 0.3888 0.0485 0.8144
H ×4 at 0.3943 0.0574 0.1084
H ×4 at 0.3884 0.1811 0.1959
H ×4 at 0.5293 0.1435 0.0890
H ×4 at 0.2257 0.9139 0.2955
H ×4 at 0.1640 0.0257 0.3879
H ×4 at 0.0704 0.9103 0.3888
C ×4 at 0.2409 0.7984 0.5566
C ×4 at 0.4158 0.1290 0.8100
C ×4 at 0.4240 0.1371 0.0976
C ×4 at 0.1679 0.9425 0.3923
N ×4 at 0.3662 0.1796 0.9528
N ×4 at 0.2315 0.9111 0.5393
Cl ×4 at 0.2318 0.9060 0.9394
Cl ×4 at 0.0844 0.1448 0.1279
Cl ×4 at 0.9154 0.8796 0.7004
Cl ×2 at 0.5000 0.0000 0.4634
Volume 573.9 Å³ per formula unit, formation energy -0.520 eV/atom

---

CClF3
Space group Cmc2_1 (No. 36), 20 atoms in the conventional cell
Cell: a = 7.153 Å, b = 9.553 Å, c = 4.667 Å
C ×4 at 0.5000 0.8132 0.5009
Cl ×4 at 0.5000 0.6364 0.5964
F ×4 at 0.5000 0.8269 0.2189
F ×8 at 0.6501 0.8764 0.6046
Volume 79.7 Å³ per formula unit, formation energy -1.540 eV/atom

---

Crystal structures (±0.05 eV per atom)

### C8Cl3F2
Space group P2_1/c (No. 14), 52 atoms in the conventional cell
Cell: a = 11.027 Å, b = 4.748 Å, c = 15.164 Å, β = 114.13 °
C ×4 at 0.6850 0.9910 0.5329; neighbours 3 C at 1.40–1.44 Å
C ×4 at 0.6410 0.3409 0.6342; neighbours 2 C at 1.36–1.44 Å, 1 Cl at 1.72 Å
C ×4 at 0.5008 0.2808 0.5888; neighbours 3 C at 1.40–1.44 Å
C ×4 at 0.5463 0.5724 0.9858; neighbours 3 C at 1.43 Å
C ×4 at 0.7277 0.8609 0.9322; neighbours 2 C at 1.38 Å, 1 Cl at 1.71 Å
C ×4 at 0.7292 0.2010 0.6081; neighbours 2 C at 1.36–1.44 Å, 1 Cl at 1.72 Å
C ×4 at 0.7721 0.8421 0.5039; neighbours 1 F at 1.32 Å, 2 C at 1.38–1.40 Å
C ×4 at 0.5933 0.9188 0.8868; neighbours 1 F at 1.33 Å, 2 C at 1.38–1.40 Å
Cl ×4 at 0.1051 0.7812 0.8321; neighbours 1 C at 1.72 Å
Cl ×4 at 0.1617 0.5410 0.5989; neighbours 1 C at 1.71 Å
Cl ×4 at 0.7022 0.5940 0.7225; neighbours 1 C at 1.72 Å
F ×4 at 0.5593 0.1156 0.8186; neighbours 1 C at 1.33 Å
F ×4 at 0.9020 0.8856 0.5435; neighbours 1 C at 1.32 Å
Volume 181.2 Å³ per formula unit, formation energy -3.71 eV per formula unit

### HoH6C6Cl3O9F6
Space group P2_1/c (No. 14), 124 atoms in the conventional cell
Cell: a = 9.004 Å, b = 19.285 Å, c = 10.049 Å, β = 114.00 °
Ho ×4 at 0.2074 0.4293 0.0334; neighbours 9 O at 2.30–3.22 Å
H ×4 at 0.1618 0.2866 0.9287; neighbours 1 O at 0.98 Å
H ×4 at 0.0045 0.2997 0.9576; neighbours 1 O at 0.96 Å
H ×4 at 0.4355 0.3764 0.3175; neighbours 1 O at 0.96 Å
H ×4 at 0.3113 0.3152 0.2680; neighbours 1 O at 0.98 Å
H ×4 at 0.5718 0.4620 0.1288; neighbours 1 O at 0.97 Å
H ×4 at 0.4977 0.5089 0.2118; neighbours 1 O at 0.96 Å
C ×4 at 0.1512 0.5799 0.9035; neighbours 2 O at 1.24 Å, 1 C at 1.54 Å
C ×4 at 0.8558 0.4566 0.7396; neighbours 2 O at 1.24 Å, 1 C at 1.55 Å
C ×4 at 0.3558 0.3258 0.8464; neighbours 2 O at 1.24–1.25 Å, 1 C at 1.55 Å
C ×4 at 0.1775 0.6503 0.8435; neighbours 2 F at 1.33–1.35 Å, 1 C at 1.54 Å, 1 Cl at 1.76 Å
C ×4 at 0.7747 0.4380 0.5756; neighbours 2 F at 1.33 Å, 1 C at 1.55 Å, 1 Cl at 1.77 Å
C ×4 at 0.4602 0.3314 0.7568; neighbours 2 F at 1.33 Å, 1 C at 1.55 Å, 1 Cl at 1.76 Å
Cl ×4 at 0.0283 0.6617 0.6660; neighbours 1 C at 1.76 Å
Cl ×4 at 0.7399 0.3476 0.5545; neighbours 1 C at 1.77 Å
Cl ×4 at 0.3453 0.3726 0.5896; neighbours 1 C at 1.76 Å
O ×4 at 0.2527 0.5331 0.9199; neighbours 1 C at 1.25 Å, 1 Ho at 2.42 Å
O ×4 at 0.9714 0.4234 0.0696; neighbours 1 C at 1.24 Å, 2 Ho at 2.30–3.22 Å
O ×4 at 0.9986 0.4364 0.8024; neighbours 1 C at 1.24 Å, 1 Ho at 2.32 Å
O ×4 at 0.2310 0.5110 0.2118; neighbours 1 C at 1.25 Å, 1 Ho at 2.33 Å
O ×4 at 0.3482 0.3808 0.9102; neighbours 1 C at 1.25 Å, 1 Ho at 2.30 Å
O ×4 at 0.2892 0.2693 0.8430; neighbours 1 C at 1.24 Å
O ×4 at 0.1163 0.3126 0.9874; neighbours 2 H at 0.96–0.98 Å, 1 Ho at 2.38 Å
O ×4 at 0.3300 0.3629 0.2469; neighbours 2 H at 0.96 Å, 1 Ho at 2.35 Å
O ×4 at 0.4858 0.4648 0.1637; neighbours 2 H at 0.96 Å, 1 Ho at 2.41 Å
F ×4 at 0.1638 0.7016 0.9290; neighbours 1 C at 1.35 Å
F ×4 at 0.3246 0.6556 0.8430; neighbours 1 C at 1.33 Å
F ×4 at 0.6327 0.4704 0.5083; neighbours 1 C at 1.33 Å
F ×4 at 0.8708 0.4571 0.5098; neighbours 1 C at 1.34 Å
F ×4 at 0.5087 0.2693 0.7317; neighbours 1 C at 1.33 Å
F ×4 at 0.5945 0.3694 0.8280; neighbours 1 C at 1.34 Å
Volume 398.5 Å³ per formula unit, formation energy -44.79 eV per formula unit

### C2HClF2OS
Space group C2/c (No. 15), 64 atoms in the conventional cell
Cell: a = 17.519 Å, b = 5.708 Å, c = 10.935 Å, β = 114.21 °
H ×8 at 0.1784 0.6222 0.9456; neighbours 1 S at 1.35 Å
C ×8 at 0.1788 0.7835 0.1359; neighbours 1 O at 1.21 Å, 1 C at 1.55 Å, 1 S at 1.74 Å
C ×8 at 0.1325 0.8326 0.2269; neighbours 2 F at 1.33 Å, 1 C at 1.55 Å, 1 Cl at 1.76 Å
S ×8 at 0.1240 0.5958 0.0028; neighbours 1 H at 1.35 Å, 1 C at 1.74 Å
Cl ×8 at 0.0718 0.0867 0.1695; neighbours 1 C at 1.76 Å
O ×8 at 0.2446 0.8801 0.1591; neighbours 1 C at 1.21 Å
F ×8 at 0.0821 0.6531 0.2237; neighbours 1 C at 1.34 Å
F ×8 at 0.1869 0.8618 0.3536; neighbours 1 C at 1.33 Å
Volume 124.7 Å³ per formula unit, formation energy -6.65 eV per formula unit